Crystal structures (computed, ±0.05 eV/atom)

YCo5As3
Space group Pnma (No. 62), 36 atoms in the conventional cell
Cell: a = 12.157 Å, b = 3.765 Å, c = 10.655 Å
Y ×4; neighbours 7 As at 2.88–3.82 Å, 12 Co at 2.99–3.74 Å, 2 Y at 3.76 Å
Co ×4; neighbours 4 As at 2.36–2.39 Å, 5 Co at 2.60–2.70 Å, 3 Y at 3.08–3.22 Å
Co ×4; neighbours 5 As at 2.36–2.63 Å, 8 Co at 2.68–2.88 Å, 2 Y at 3.40–3.74 Å
Co ×4; neighbours 4 As at 2.26–2.40 Å, 5 Co at 2.65–2.88 Å, 3 Y at 3.19–3.21 Å
Co ×4; neighbours 4 As at 2.26–2.33 Å, 7 Co at 2.59–2.85 Å, 1 Y at 3.04 Å
Co ×4; neighbours 4 As at 2.35–2.40 Å, 5 Co at 2.65–2.82 Å, 3 Y at 2.99–3.22 Å
As ×4; neighbours 7 Co at 2.26–2.63 Å, 2 Y at 2.91 Å
As ×4; neighbours 7 Co at 2.36–2.40 Å, 3 Y at 2.93–3.82 Å
As ×4; neighbours 7 Co at 2.26–2.55 Å, 2 Y at 2.88 Å
Volume 121.9 Å³ per formula unit, formation energy -0.603 eV/atom

---

ZrCoAs
Space group F-43m (No. 216), 12 atoms in the conventional cell
Cell: a = 6.150 Å
Zr ×4; neighbours 4 Co at 2.66 Å, 4 As at 2.66 Å, 12 Zr at 4.35 Å
Co ×4; neighbours 4 Zr at 2.66 Å, 6 As at 3.08 Å
As ×4; neighbours 4 Zr at 2.66 Å, 6 Co at 3.08 Å
Volume 58.2 Å³ per formula unit, formation energy -0.060 eV/atom

---

Zr6CoAs2
Space group P-62m (No. 189), 9 atoms in the conventional cell
Cell: a = 7.461 Å, c = 3.559 Å
Zr ×3; neighbours 2 Co at 2.57 Å, 2 As at 2.86 Å, 10 Zr at 3.09–3.56 Å
Zr ×3; neighbours 4 As at 2.87 Å, 1 Co at 3.08 Å, 12 Zr at 3.09–3.90 Å
Co ×1; neighbours 9 Zr at 2.57–3.08 Å
As ×2; neighbours 9 Zr at 2.86 Å
Volume 171.6 Å³ per formula unit, formation energy -0.821 eV/atom
Same arrangement of atoms: Zr6NiTe2, Sc6RuTe2, Ti6BGe2, Y6FeBi2

---

CrAs2
Space group C2/m (No. 12), 12 atoms in the conventional cell
Cell: a = 8.837 Å, b = 3.221 Å, c = 7.398 Å, β = 119.98 °
Cr ×4; neighbours 8 As at 2.46–2.62 Å, 3 Cr at 2.86–3.22 Å
As ×4; neighbours 5 Cr at 2.55–2.62 Å, 3 As at 2.83 Å
As ×4; neighbours 3 As at 2.40–2.65 Å, 3 Cr at 2.46–2.50 Å
Volume 45.6 Å³ per formula unit, formation energy -0.194 eV/atom

---

Cr3As
Space group I4/mmm (No. 139), 8 atoms in the conventional cell
Cell: a = 3.553 Å, c = 7.918 Å
Cr ×4; neighbours 8 Cr at 2.51–2.66 Å, 4 As at 2.66 Å
Cr ×2; neighbours 4 As at 2.51 Å, 8 Cr at 2.66 Å
As ×2; neighbours 12 Cr at 2.51–2.66 Å
Volume 50.0 Å³ per formula unit, formation energy 0.062 eV/atom
Same arrangement of atoms: Ca3Zn, ScBi3, Au3Tl

---

CrAs
Space group Pnma (No. 62), 8 atoms in the conventional cell
Cell: a = 5.612 Å, b = 3.559 Å, c = 6.155 Å
Cr ×4; neighbours 6 As at 2.45–2.56 Å, 4 Cr at 2.86–3.09 Å
As ×4; neighbours 6 Cr at 2.45–2.56 Å
Volume 30.7 Å³ per formula unit, formation energy -0.286 eV/atom

---

Cr5As3
Space group Pnma (No. 62), 32 atoms in the conventional cell
Cell: a = 9.217 Å, b = 7.479 Å, c = 6.382 Å
Cr ×4; neighbours 5 As at 2.43–2.68 Å, 9 Cr at 2.66–3.42 Å
Cr ×4; neighbours 6 As at 2.49–2.61 Å, 7 Cr at 2.65–3.45 Å
Cr ×4; neighbours 5 As at 2.45–2.54 Å, 8 Cr at 2.62–3.23 Å
Cr ×8; neighbours 5 As at 2.45–2.69 Å, 9 Cr at 2.62–3.45 Å
As ×4; neighbours 8 Cr at 2.43–2.61 Å
As ×8; neighbours 9 Cr at 2.46–2.69 Å
Volume 110.0 Å³ per formula unit, formation energy -0.124 eV/atom

---

Cr4As3
Space group C2/m (No. 12), 28 atoms in the conventional cell
Cell: a = 13.037 Å, b = 3.555 Å, c = 9.286 Å, β = 103.07 °
Cr ×2; neighbours 6 As at 2.47–2.56 Å, 2 Cr at 2.94 Å
Cr ×4; neighbours 5 As at 2.50–2.56 Å, 8 Cr at 2.77–3.45 Å
Cr ×4; neighbours 6 As at 2.45–2.57 Å, 4 Cr at 2.76–3.45 Å
Cr ×4; neighbours 5 As at 2.49–2.52 Å, 5 Cr at 2.64–2.89 Å
Cr ×2; neighbours 4 As at 2.45–2.52 Å, 8 Cr at 2.64–2.77 Å
As ×4; neighbours 7 Cr at 2.45–2.51 Å
As ×4; neighbours 6 Cr at 2.49–2.56 Å
As ×4; neighbours 8 Cr at 2.50–2.57 Å
Volume 104.8 Å³ per formula unit, formation energy -0.196 eV/atom